## Lowest-energy products of mixtures of solids, 0 K (calculated, from a machine-learned potential)

6 GeF4 + 6 Sn = 3 Ge + Ge3F8 + 2 Sn3F8
Formation energies (kcal/mol): GeF4 −295.5; Sn 0.0; Ge 0.0; Ge3F8 −605.4; Sn3F8 −643.1.
ΔE = 3×(0.0) + 1×(−605.4) + 2×(−643.1) − 6×(−295.5) − 6×(0.0) ≈ −119 ± 16 kcal/mol

3 Dy2O3 + 5 Sb2O3 = 2 Dy3Sb5O12
Formation energies (kcal/mol): Dy2O3 −447.3; Sb2O3 −170.8; Dy3Sb5O12 −1144.3.
ΔE = 2×(−1144.3) − 3×(−447.3) − 5×(−170.8) ≈ −93 ± 15 kcal/mol

V2O5 + In2O3 = 2 InVO4
Formation energies (kcal/mol): V2O5 −375.2; In2O3 −222.0; InVO4 −304.4.
ΔE = 2×(−304.4) − 1×(−375.2) − 1×(−222.0) ≈ −12 ± 5 kcal/mol

2 GeF2 + 3 RbF -> Ge + Rb3GeF7   -257 ± 20 kJ/mol
Eu2O3 + Co: no products of lower energy found
13 InBr3 + 12 Sn -> In7Br9 + 6 InSn2Br5   -127 ± 80 kJ/mol
2 HBr + Sr -> H2 + SrBr2   -598 ± 30 kJ/mol
3 ThSe2 + 4 Pm -> Th + 4 PmSe + 2 ThSe   -597 ± 50 kJ/mol
SiCl4 + MnCl2: no products of lower energy found
CaF2 + Lu: no products of lower energy found
RbCl + Bi: no products of lower energy found
3 CO2 + 2 Ni -> C + 2 NiCO3   -182 ± 20 kJ/mol
15 TcBr4 + 12 Nb -> 11 Tc + 12 NbBr4 + 4 TcBr3   -3316 ± 80 kJ/mol